# Isostructural Ba3AlA3, A = P, As and Sb, Cmce (No. 64) (calculated, ±0.05 eV/atom)

Ba3AlP3: a 19.293 Å; b 6.710 Å; c 12.922 Å; volume per formula unit 209.1 Å³; formation energy from the elements -1.221 eV/atom. Ba3AlAs3: a 19.812 Å; b 6.834 Å; c 13.246 Å; volume per formula unit 224.2 Å³; formation energy from the elements -1.256 eV/atom. Ba3AlSb3: a 21.055 Å; b 7.158 Å; c 14.032 Å; volume per formula unit 264.4 Å³; formation energy from the elements -1.109 eV/atom.

* * *

# Isostructural Ba3QN3, Q = Sc, V, Cr, Mn, Co, Ni and Cu, P6_3/m (No. 176)

| compound | a (Å) | c (Å) | volume per formula unit (Å³) | Q–N distance (Å) | formation energy (eV/atom) |
| --- | --- | --- | --- | --- | --- |
| Ba3ScN3 | 8.335 | 5.673 | 170.7 | 2.05 | -0.696 |
| Ba3VN3 | 8.186 | 5.559 | 161.3 | 1.80 | -0.873 |
| Ba3CrN3 | 8.227 | 5.452 | 159.8 | 1.73 | -0.818 |
| Ba3MnN3 | 8.075 | 5.501 | 155.3 | 1.73 | -0.682 |
| Ba3CoN3 | 8.071 | 5.519 | 155.7 | 1.83 | -0.462 |
| Ba3NiN3 | 7.831 | 5.692 | 151.2 | 1.79 | -0.373 |
| Ba3CuN3 | 7.847 | 5.741 | 153.0 | 1.88 | -0.207 |

* * *

# Isostructural Ba3QN3, Q = Ta, W, Re, Os and Ir, P6_3/m (No. 176)

| compound | a (Å) | c (Å) | volume per formula unit (Å³) | Q–N distance (Å) | energy of formation (eV/atom) |
| --- | --- | --- | --- | --- | --- |
| Ba3TaN3 | 8.234 | 5.773 | 169.5 | 1.94 | -0.876 |
| Ba3WN3 | 8.323 | 5.610 | 168.3 | 1.86 | -0.812 |
| Ba3ReN3 | 8.159 | 5.643 | 162.7 | 1.83 | -0.672 |
| Ba3OsN3 | 8.115 | 5.586 | 159.3 | 1.85 | -0.507 |
| Ba3IrN3 | 8.050 | 5.574 | 156.4 | 1.88 | -0.448 |

* * *

# Isostructural Ba3MN3, M = V, Nb and Ta, P6_3/m (No. 176) (±5 kJ/mol per atom)

compound  a (Å)  c (Å)  volume per formula unit (Å³)  M–N distance (Å)  energy of formation (kJ/mol)
Ba3VN3    8.186  5.559  161.3                         1.80              -589
Ba3NbN3   8.231  5.762  169.0                         1.94              -559
Ba3TaN3   8.234  5.773  169.5                         1.94              -591

* * *

# Isostructural J3B2O6, J = Ca, Sr and Ba, R-3c (No. 167) (±0.03 eV/atom)

compound	a (Å)	c (Å)	J–O distance (Å)	formation energy (eV/atom)
Ca3B2O6	8.606	11.735	2.34	-3.251
Sr3B2O6	9.011	12.464	2.48	-3.213
Ba3B2O6	9.468	13.358	2.65	-3.133

* * *

# Isostructural Q3Ca, Q = Na, Rb and Cs, P6_3/mmc (No. 194) (±0.05 eV per atom)

- Na3Ca: a 7.591 Å, c 6.145 Å, volume per formula unit 153.3 Å³, energy of formation 0.25 eV per formula unit
- Rb3Ca: a 9.344 Å, c 7.595 Å, volume per formula unit 287.1 Å³, energy of formation 0.60 eV per formula unit
- Cs3Ca: a 9.923 Å, c 8.011 Å, volume per formula unit 341.6 Å³, energy of formation 0.63 eV per formula unit